Relaxed crystal structures (computed, machine-learned potential, ±0.05 eV/atom)

### Na2TiSi4O11
Space group I4 (No. 79), 72 atoms in the conventional cell
Cell: a = 10.671 Å, c = 7.914 Å
Na ×8 at 0.8657 0.8129 0.4947; neighbours 7 O at 2.34–2.80 Å
Ti ×2 at 0.0000 0.0000 0.2185; neighbours 6 O at 1.69–2.33 Å
Ti ×2 at 0.5000 0.5000 0.2304; neighbours 6 O at 1.72–2.18 Å
Si ×8 at 0.1919 0.4855 0.6929; neighbours 4 O at 1.58–1.63 Å
Si ×8 at 0.8074 0.5133 0.3100; neighbours 4 O at 1.58–1.63 Å
O ×8 at 0.3237 0.4493 0.7705; neighbours 1 Si at 1.58 Å, 1 Ti at 2.00 Å, 2 Na at 2.34–2.66 Å
O ×8 at 0.0988 0.3639 0.6918; neighbours 2 Si at 1.63 Å, 1 Na at 2.48 Å
O ×8 at 0.6773 0.5572 0.2354; neighbours 1 Si at 1.58 Å, 1 Ti at 1.99 Å, 2 Na at 2.40–2.80 Å
O ×8 at 0.8692 0.4054 0.8110; neighbours 2 Si at 1.63 Å, 1 Na at 2.46 Å
O ×8 at 0.8029 0.4606 0.5018; neighbours 2 Si at 1.62 Å
O ×2 at 0.5000 0.5000 0.0132; neighbours 2 Ti at 1.72–2.33 Å, 4 Na at 2.46 Å
O ×2 at 0.5000 0.5000 0.5054; neighbours 2 Ti at 1.69–2.18 Å
Volume 225.3 Å³ per formula unit, formation energy -3.058 eV/atom

### SrHg2Pb
Space group Fm-3m (No. 225), 16 atoms in the conventional cell
Cell: a = 7.547 Å
Sr ×4 at 0.0000 0.5000 0.5000; neighbours 8 Hg at 3.27 Å, 6 Pb at 3.77 Å
Hg ×8 at 0.2500 0.7500 0.7500; neighbours 4 Pb at 3.27 Å, 4 Sr at 3.27 Å
Pb ×4 at 0.0000 0.5000 0.0000; neighbours 8 Hg at 3.27 Å, 6 Sr at 3.77 Å
Volume 107.5 Å³ per formula unit, formation energy -0.451 eV/atom

### AuIrN5Cl6
Space group P-1 (No. 2), 26 atoms in the conventional cell
Cell: a = 6.990 Å, b = 7.081 Å, c = 11.943 Å, α = 78.09 °, β = 77.74 °, γ = 73.33 °
Ir ×2 at 0.1726 0.4711 0.7456; neighbours 5 N at 1.68–2.22 Å, 2 Cl at 2.42–2.67 Å
Au ×1 at 0.5000 0.0000 0.5000; neighbours 4 Cl at 2.27–2.35 Å
Au ×1 at 0.0000 0.0000 0.0000; neighbours 4 Cl at 2.29 Å
N ×2 at 0.1379 0.4794 0.2900; neighbours 1 Cl at 1.55 Å, 1 Ir at 2.22 Å
N ×2 at 0.1164 0.1883 0.7502; neighbours 1 Cl at 1.56 Å, 1 Ir at 2.14 Å
N ×2 at 0.8972 0.5183 0.1120; neighbours 1 Ir at 1.68 Å
N ×2 at 0.8070 0.2440 0.3195; neighbours 1 Cl at 1.67 Å, 1 Ir at 2.04 Å
N ×2 at 0.4648 0.3699 0.7351; neighbours 1 Ir at 1.95 Å
Cl ×2 at 0.7353 0.2772 0.0163; neighbours 1 Au at 2.29 Å
Cl ×2 at 0.5780 0.2096 0.3259; neighbours 1 N at 1.67 Å, 1 Au at 2.35 Å
Cl ×2 at 0.1862 0.1209 0.0908; neighbours 1 Au at 2.29 Å
Cl ×2 at 0.2241 0.0156 0.4234; neighbours 1 Au at 2.27 Å
Cl ×2 at 0.1008 0.7085 0.2792; neighbours 2 N at 1.55 Å, 1 Ir at 2.67 Å
Cl ×2 at 0.2581 0.4558 0.5397; neighbours 1 Ir at 2.42 Å
Volume 273.3 Å³ per formula unit, formation energy 1.177 eV/atom